# Relaxed crystal structures (computed, ±3 kJ/mol per atom)

### Mg2TiO4
Space group Imma (No. 74), 28 atoms in the conventional cell
Cell: a = 5.912 Å, b = 5.954 Å, c = 8.433 Å
Mg ×4 at 0.0000 0.2500 0.6363; neighbours 4 O at 1.95–2.00 Å
Mg ×4 at 0.7500 0.2500 0.2500; neighbours 6 O at 2.05–2.10 Å
Ti ×4 at 0.5000 0.5000 0.5000; neighbours 6 O at 1.91–2.00 Å
O ×8 at 0.2753 0.2500 0.4979; neighbours 2 Ti at 2.00 Å, 2 Mg at 2.00–2.10 Å
O ×8 at 0.5000 0.0146 0.2732; neighbours 1 Ti at 1.91 Å, 3 Mg at 1.95–2.05 Å
Volume 74.2 Å³ per formula unit, formation energy -2159 kJ/mol

---

### Mg2Ti3O8
Space group P6_3mc (No. 186), 26 atoms in the conventional cell
Cell: a = 5.897 Å, c = 9.296 Å
Mg ×2 at 0.3333 0.6667 0.5233; neighbours 6 O at 2.07–2.10 Å
Mg ×2 at 0.3333 0.6667 0.9167; neighbours 4 O at 1.95–2.00 Å
Ti ×6 at 0.8373 0.1627 0.7443; neighbours 6 O at 1.90–2.03 Å, 2 Ti at 2.88 Å
O ×6 at 0.1633 0.3266 0.6454; neighbours 2 Ti at 1.90 Å, 1 Mg at 2.07 Å
O ×6 at 0.4812 0.9623 0.3667; neighbours 2 Mg at 1.95–2.10 Å, 2 Ti at 1.99 Å
O ×2 at 0.0000 0.0000 0.8527; neighbours 3 Ti at 1.94 Å
O ×2 at 0.6667 0.3333 0.6316; neighbours 1 Mg at 2.00 Å, 3 Ti at 2.03 Å
Volume 140.0 Å³ per formula unit, formation energy -4043 kJ/mol
Same arrangement of atoms: Mg2Mn3O8, Zn2Ti3O8, Zn2Mn3O8

* * *

# Relaxed crystal structures (±0.7 kcal/mol per atom)

MgTiV3O8
Space group Cm (No. 8), 26 atoms in the conventional cell
Cell: a = 12.097 Å, b = 3.844 Å, c = 6.650 Å, β = 105.88 °
Mg ×2 at 0.6693 0.5000 0.0088; neighbours 5 O at 1.95–2.16 Å
Ti ×2 at 0.8085 0.5000 0.7207; neighbours 6 O at 1.73–2.55 Å
V ×2 at 0.6017 0.0000 0.6767; neighbours 6 O at 1.89–2.17 Å
V ×2 at 0.9023 0.5000 0.3121; neighbours 6 O at 1.91–2.09 Å
V ×2 at 0.7094 0.0000 0.3187; neighbours 6 O at 1.84–2.09 Å
O ×2 at 0.8642 0.0000 0.3102; neighbours 3 V at 1.89–1.98 Å
O ×2 at 0.7678 0.0000 0.6449; neighbours 2 Ti at 2.01 Å, 2 V at 2.08 Å
O ×2 at 0.6435 0.0000 0.0153; neighbours 2 Mg at 1.95 Å, 2 V at 1.96–2.17 Å
O ×2 at 0.5659 0.0000 0.3636; neighbours 3 V at 1.84–2.01 Å
O ×2 at 0.9407 0.5000 0.6309; neighbours 1 Ti at 1.85 Å, 2 V at 1.89–2.04 Å
O ×2 at 0.8453 0.5000 0.9915; neighbours 1 Ti at 1.73 Å, 1 V at 2.05 Å, 1 Mg at 2.16 Å
O ×2 at 0.7315 0.5000 0.3232; neighbours 3 V at 1.94–2.09 Å, 1 Mg at 2.02 Å, 1 Ti at 2.55 Å
O ×2 at 0.6371 0.5000 0.7034; neighbours 1 Mg at 1.96 Å, 2 V at 1.97 Å, 1 Ti at 2.05 Å
Volume 148.7 Å³ per formula unit, formation energy -809 kcal/mol

MgTi2V2O8
Space group P1 (No. 1), 13 atoms in the conventional cell
Cell: a = 5.607 Å, b = 5.856 Å, c = 5.935 Å, α = 93.89 °, β = 116.92 °, γ = 117.04 °
Mg ×1 at 0.2553 0.7401 0.0323; neighbours 6 O at 1.98–2.18 Å
Ti ×1 at 0.2782 0.8091 0.5664; neighbours 5 O at 1.84–1.96 Å
Ti ×1 at 0.5251 0.4045 0.9438; neighbours 5 O at 1.75–2.42 Å
V ×1 at 0.7685 0.2548 0.5214; neighbours 6 O at 2.05–2.12 Å
V ×1 at 0.0011 0.1157 0.1191; neighbours 4 O at 1.72–1.94 Å
O ×1 at 0.7603 0.4831 0.8071; neighbours 1 Ti at 1.75 Å, 1 Mg at 2.08 Å, 1 V at 2.12 Å
O ×1 at 0.2736 0.0194 0.8064; neighbours 2 Ti at 1.84–1.89 Å, 1 Mg at 2.18 Å
O ×1 at 0.7210 0.9859 0.7409; neighbours 1 Ti at 1.87 Å, 2 V at 1.89–2.11 Å
O ×1 at 0.2647 0.5394 0.7462; neighbours 2 Ti at 1.94–1.96 Å, 1 Mg at 2.03 Å, 1 V at 2.10 Å
O ×1 at 0.2703 0.9812 0.2959; neighbours 2 V at 1.94–2.10 Å, 1 Ti at 1.95 Å, 1 Mg at 1.98 Å
O ×1 at 0.8398 0.5185 0.3027; neighbours 2 Ti at 1.85–1.93 Å, 1 V at 2.10 Å
O ×1 at 0.7600 0.0124 0.2475; neighbours 2 V at 1.74–2.05 Å, 1 Mg at 2.13 Å
O ×1 at 0.2821 0.4455 0.1799; neighbours 1 V at 1.72 Å, 1 Mg at 2.02 Å, 1 Ti at 2.42 Å
Volume 145.3 Å³ per formula unit, formation energy -834 kcal/mol